Crystal structures (computed, from a machine-learned potential, ±3 kJ/mol per atom)

AlGaO3
Space group Pnma (No. 62), 20 atoms in the conventional cell
Cell: a = 4.926 Å, b = 7.307 Å, c = 4.838 Å
Al ×4 at 0.0000 0.0000 0.0000; neighbours 6 O at 1.86–1.98 Å
Ga ×4 at 0.4622 0.7500 0.0069; neighbours 4 O at 1.89–1.97 Å
O ×4 at 0.9143 0.2500 0.1286; neighbours 2 Ga at 1.93–1.97 Å, 2 Al at 1.98 Å
O ×8 at 0.6814 0.5698 0.1760; neighbours 2 Al at 1.86–1.87 Å, 1 Ga at 1.89 Å
Volume 43.5 Å³ per formula unit, formation energy -1336 kJ/mol

---

AlGaO3
Space group Pna2_1 (No. 33), 40 atoms in the conventional cell
Cell: a = 4.914 Å, b = 8.468 Å, c = 9.124 Å
Al ×4 at 0.1716 0.1541 0.0007; neighbours 4 O at 1.74–1.78 Å
Al ×4 at 0.1861 0.8365 0.8055; neighbours 6 O at 1.80–1.97 Å
Ga ×4 at 0.1727 0.4681 0.7985; neighbours 6 O at 1.86–2.20 Å
Ga ×4 at 0.1900 0.1483 0.5843; neighbours 5 O at 1.86–2.07 Å
O ×4 at 0.0070 0.3271 0.9409; neighbours 2 Al at 1.74–1.76 Å, 1 Ga at 1.94 Å
O ×4 at 0.0098 0.0108 0.4302; neighbours 2 Al at 1.78–1.97 Å, 2 Ga at 2.00–2.03 Å
O ×4 at 0.0237 0.6756 0.9191; neighbours 2 Al at 1.89–1.96 Å, 2 Ga at 2.07–2.20 Å
O ×4 at 0.1573 0.8296 0.1694; neighbours 3 Ga at 1.86–1.88 Å
O ×4 at 0.1448 0.1642 0.1949; neighbours 3 Al at 1.78–1.96 Å, 1 Ga at 2.11 Å
O ×4 at 0.1566 0.4925 0.2009; neighbours 1 Al at 1.80 Å, 2 Ga at 1.86–1.88 Å
Volume 47.5 Å³ per formula unit, formation energy -1377 kJ/mol